## Pb4FeAs2Cl4O8 polymorphs (calculated, from a machine-learned potential, ±12 kJ/mol)

a) P-1, 341.9 Å³ per formula unit, relative energy 0.0 kJ/mol
   Fe: 4 O at 1.80–1.89 Å, 2 Cl at 2.63 Å
   As: 4 O at 1.74–1.93 Å
   Pb: 4 O at 2.36–2.68 Å, 4 Cl at 2.90–3.42 Å
   Cl: 4 Pb at 2.90–3.42 Å, 0 to 1 Fe at 2.63 Å
   O: 1 As at 1.74–1.93 Å, 1 to 3 Pb at 2.36–2.68 Å, 0 to 1 Fe at 1.80–1.89 Å
b) P1, 424.0 Å³ per formula unit, relative energy 192.1 kJ/mol
   Fe: 4 O at 1.94–2.31 Å, 2 Cl at 2.65–2.68 Å
   As: 2 O at 1.67–1.74 Å, 1 Cl at 2.33–2.51 Å
   Pb: 2 to 3 O at 2.13–2.82 Å, 2 to 4 Cl at 2.65–3.43 Å
   Cl: 0 to 1 As at 2.33–2.51 Å, 2 to 4 Pb at 2.65–3.43 Å, 0 to 1 Fe at 2.65–2.68 Å
   O: 0 to 1 O at 1.21 Å, 0 to 1 As at 1.67–1.74 Å, 0 to 2 Pb at 2.13–2.82 Å, 0 to 1 Fe at 1.94–2.31 Å

## Pb5Al3F19 polymorphs (±7 meV/atom)

a) I4cm, 364.3 Å³ per formula unit, energy above the lowest 0 meV/atom; a = 14.033 Å, c = 7.400 Å
   Al: 6 F at 1.77–1.88 Å
   Pb: 7 to 10 F at 2.32–2.95 Å
   F: 0 to 2 Al at 1.77–1.88 Å, 0 to 3 Pb at 2.32–2.95 Å
b) P1, 360.6 Å³ per formula unit, energy above the lowest 2 meV/atom; a = 7.177 Å, b = 20.034 Å, c = 20.066 Å, α = 89.9 °, β = 90.0 °, γ = 90.0 °
   Al: 6 F at 1.77–1.85 Å
   Pb: 6 to 10 F at 2.22–2.97 Å
   F: 0 to 2 Al at 1.77–1.85 Å, 0 to 4 Pb at 2.22–2.97 Å
c) P1, 359.7 Å³ per formula unit, energy above the lowest 3 meV/atom; a = 7.173 Å, b = 10.608 Å, c = 10.612 Å, α = 83.8 °, β = 70.3 °, γ = 71.1 °
   Al: 6 F at 1.77–1.84 Å
   Pb: 7 to 10 F at 2.23–2.94 Å
   F: 0 to 2 Al at 1.77–1.84 Å, 0 to 4 Pb at 2.23–2.94 Å
d) I4/m, 358.1 Å³ per formula unit, energy above the lowest 6 meV/atom; a = 14.119 Å, c = 7.186 Å
   Al: 6 F at 1.78–1.82 Å
   Pb: 8 to 9 F at 2.26–2.91 Å
   F: 0 to 2 Al at 1.78–1.82 Å, 0 to 4 Pb at 2.26–2.91 Å
e) P-1, 359.1 Å³ per formula unit, energy above the lowest 3 meV/atom; a = 7.197 Å, b = 10.557 Å, c = 10.593 Å, α = 84.0 °, β = 70.6 °, γ = 71.1 °
   Al: 6 F at 1.78–1.83 Å
   Pb: 8 to 9 F at 2.25–2.97 Å
   F: 0 to 4 Pb at 2.25–2.97 Å, 0 to 2 Al at 1.78–1.83 Å

## Pb5As3ClO12 polymorphs

A) P6_3/m, 331.2 Å³ per formula unit, energy above the lowest 4 meV/atom; a = 10.222 Å, c = 7.319 Å
   As: 4 O at 1.68–1.70 Å
   Pb: 5 to 9 O at 2.34–2.91 Å, 0 to 2 Cl at 3.12 Å
   Cl: 6 Pb at 3.12 Å
   O: 1 As at 1.68–1.70 Å, 2 to 3 Pb at 2.34–2.91 Å
B) P2_1/c, 335.1 Å³ per formula unit, energy above the lowest 0 meV/atom; a = 10.179 Å, b = 7.462 Å, c = 20.321 Å, β = 119.7 °
   As: 4 O at 1.68–1.70 Å
   Pb: 5 to 8 O at 2.34–3.07 Å, 0 to 2 Cl at 3.09–3.22 Å
   Cl: 6 Pb at 3.09–3.22 Å
   O: 1 As at 1.68–1.70 Å, 2 to 3 Pb at 2.34–3.07 Å

## Pb5Ge3O11 polymorphs (±3 kcal/mol)

1) P-6, 315.3 Å³ per formula unit, energy above the lowest 1.0 kcal/mol; a = 10.154 Å, c = 10.595 Å
   Ge: 4 O at 1.72–1.81 Å
   Pb: 4 to 9 O at 2.16–3.03 Å
   O: 1 to 2 Ge at 1.72–1.81 Å, 1 to 3 Pb at 2.16–3.03 Å
2) P3, 318.4 Å³ per formula unit, energy above the lowest 0.0 kcal/mol; a = 10.193 Å, c = 10.614 Å
   Ge: 4 O at 1.72–1.81 Å
   Pb: 4 to 9 O at 2.18–3.03 Å
   O: 1 to 2 Ge at 1.72–1.81 Å, 1 to 3 Pb at 2.18–3.03 Å

## Pb5P3BrO12 polymorphs

a) P6_3, 320.5 Å³ per formula unit, energy above the lowest 0.0 kcal/mol
   P: 4 O at 1.53–1.56 Å
   Pb: 5 to 9 O at 2.35–2.95 Å, 0 to 2 Br at 3.12–3.23 Å
   Br: 6 Pb at 3.12–3.23 Å
   O: 1 P at 1.53–1.56 Å, 2 to 3 Pb at 2.35–2.95 Å
b) P6_3/m, 316.9 Å³ per formula unit, energy above the lowest 0.8 kcal/mol
   P: 4 O at 1.53–1.57 Å
   Pb: 5 to 9 O at 2.34–2.84 Å, 0 to 2 Br at 3.16 Å
   Br: 6 Pb at 3.16 Å
   O: 1 P at 1.53–1.57 Å, 2 to 3 Pb at 2.34–2.84 Å

## Pb5P3O12F polymorphs (±14 kJ/mol)

1) P6_3/m, 307.1 Å³ per formula unit, relative energy 11.5 kJ/mol; a = 9.819 Å, c = 7.356 Å
   P: 4 O at 1.53–1.55 Å
   Pb: 6 to 9 O at 2.45–2.98 Å, 0 to 1 F at 2.44 Å
   O: 1 P at 1.53–1.55 Å, 3 Pb at 2.45–2.98 Å
   F: 3 Pb at 2.44 Å
2) P6_3, 299.0 Å³ per formula unit, relative energy 0.0 kJ/mol; a = 9.726 Å, c = 7.301 Å
   P: 4 O at 1.53 Å
   Pb: 6 to 9 O at 2.39–2.97 Å, 0 to 1 F at 2.59 Å
   O: 1 P at 1.53 Å, 3 Pb at 2.39–2.97 Å
   F: 3 Pb at 2.59 Å